## Polymorphs of CsYMo2O8 (calculated, ±1.9 kcal/mol)

A) Pccm, 187.7 Å³ per formula unit, energy above the lowest 0.0 kcal/mol
   Cs: 12 O at 3.06–3.91 Å
   Y: 8 O at 2.29–2.43 Å
   Mo: 5 O at 1.71–2.66 Å
   O: 1 Mo at 1.78 Å, 1 Y at 2.29 Å, 1 Cs at 3.25 Å
   O: 2 Mo at 1.85–2.66 Å, 2 Y at 2.43 Å
   O: 1 Mo at 1.71 Å, 4 Cs at 3.06–3.91 Å
B) P-3m1, 248.8 Å³ per formula unit, energy above the lowest 10.3 kcal/mol
   Cs: 12 O at 3.19–3.47 Å
   Y: 6 O at 2.23 Å
   Mo: 4 O at 1.72–1.78 Å
   O: 1 Mo at 1.78 Å, 1 Y at 2.23 Å, 1 Cs at 3.19 Å
   O: 1 Mo at 1.72 Å, 3 Cs at 3.47 Å
C) P2/c, 187.7 Å³ per formula unit, energy above the lowest 0.0 kcal/mol
   Cs: 10 O at 3.07–3.65 Å
   Y: 8 O at 2.29–2.43 Å
   Mo: 5 O at 1.71–2.67 Å
   O: 1 Mo at 1.71 Å, 3 Cs at 3.07–3.65 Å
   O: 1 Mo at 1.78 Å, 1 Y at 2.29 Å, 1 Cs at 3.16 Å
   O: 1 Mo at 1.77 Å, 1 Y at 2.29 Å, 1 Cs at 3.36 Å
   O: 2 Mo at 1.85–2.67 Å, 2 Y at 2.42 Å

---

## Polymorphs of CsZnVP6O18 (±17 kJ/mol)

A) P1, 395.7 Å³ per formula unit, energy above the lowest 0.0 kJ/mol
   Cs: 11 O at 3.02–3.97 Å
   V: 6 O at 1.98–2.02 Å
   Zn: 6 O at 2.02–2.08 Å
   P: 4 O at 1.47–1.60 Å
   O: 1 to 2 P at 1.47–1.60 Å, 0 to 2 Cs at 3.02–3.97 Å, 0 to 1 Zn at 2.02–2.08 Å, 0 to 1 V at 1.98–2.02 Å
B) P-1, 416.3 Å³ per formula unit, energy above the lowest 1673.2 kJ/mol
   Cs: 9 O at 2.90–3.44 Å
   V: 7 O at 1.82–2.03 Å
   Zn: 5 O at 2.02–2.08 Å
   P: 2 to 3 O at 1.46–1.62 Å, 1 to 2 P at 2.20–2.23 Å
   O: 0 to 2 P at 1.46–1.62 Å, 0 to 1 V at 1.82–2.03 Å, 0 to 1 O at 1.21–1.35 Å, 0 to 2 Cs at 2.90–3.44 Å, 0 to 1 Zn at 2.02–2.08 Å

---

## Polymorphs of Cu (±7 meV/atom)

1) Cmcm, 12.2 Å³ per formula unit, relative energy 151 meV/atom
   Cu: 10 Cu at 2.44–2.56 Å

2) P6_3/mmc, 11.7 Å³ per formula unit, relative energy 7 meV/atom
   Cu: 12 Cu at 2.54 Å

3) I4/mmm, 11.7 Å³ per formula unit, relative energy 33 meV/atom
   Cu: 14 Cu at 2.48–2.91 Å

4) Fm-3m, 11.6 Å³ per formula unit, relative energy 0 meV/atom
   Cu: 12 Cu at 2.54 Å

5) P6_3/mmc, 11.6 Å³ per formula unit, relative energy 4 meV/atom
   Cu: 12 Cu at 2.54 Å
   Cu: 12 Cu at 2.54 Å

6) P-3m1, 18.7 Å³ per formula unit, relative energy 196 meV/atom
   Cu: 12 Cu at 2.52–2.54 Å
   Cu: 9 Cu at 2.52 Å
   Cu: 12 Cu at 2.52–2.55 Å